# Relaxed crystal structures (calculated, ±0.03 eV per atom)

### VBr3O6
Space group Pc (No. 7), 20 atoms in the conventional cell
Cell: a = 6.783 Å, b = 4.468 Å, c = 11.784 Å, β = 100.88 °
V ×2 at 0.0092 0.3794 0.4830; neighbours 5 O at 1.57–2.71 Å, 1 Br at 2.52 Å
Br ×2 at 0.5862 0.2901 0.9987; neighbours 3 O at 1.76–2.03 Å, 1 Br at 2.87 Å
Br ×2 at 0.2475 0.3149 0.3440; neighbours 1 O at 1.80 Å, 1 V at 2.52 Å
Br ×2 at 0.6010 0.9376 0.2037; neighbours 1 O at 1.84 Å, 1 Br at 2.87 Å
O ×2 at 0.7626 0.2034 0.1446; neighbours 2 Br at 1.84–1.94 Å
O ×2 at 0.4038 0.6403 0.3439; neighbours 2 Br at 1.80–2.03 Å
O ×2 at 0.1267 0.2989 0.6072; neighbours 1 V at 1.57 Å
O ×2 at 0.7286 0.6022 0.9727; neighbours 1 Br at 1.76 Å, 1 V at 1.89 Å
O ×2 at 0.9746 0.9856 0.4092; neighbours 1 O at 1.40 Å, 1 V at 1.96 Å
O ×2 at 0.0598 0.2227 0.9930; neighbours 1 O at 1.40 Å, 2 V at 1.81–2.71 Å
Volume 175.3 Å³ per formula unit, formation energy -4.36 eV per formula unit

### VBrO
Space group Pmmn (No. 59), 6 atoms in the conventional cell, origin choice 2
Cell: a = 3.401 Å, b = 3.758 Å, c = 8.380 Å
V ×2 at 0.2500 0.2500 0.3934; neighbours 4 O at 1.96–2.10 Å, 2 Br at 2.50 Å
Br ×2 at 0.7500 0.2500 0.1740; neighbours 2 V at 2.50 Å
O ×2 at 0.2500 0.7500 0.4597; neighbours 4 V at 1.96–2.10 Å
Volume 53.5 Å³ per formula unit, formation energy -5.71 eV per formula unit

### WBr4O
Space group I4 (No. 79), 12 atoms in the conventional cell
Cell: a = 8.913 Å, c = 3.914 Å
W ×2 at 0.5000 0.5000 0.4192; neighbours 2 O at 1.73–2.18 Å, 4 Br at 2.45 Å
Br ×8 at 0.7622 0.4275 0.4991; neighbours 1 W at 2.45 Å
O ×2 at 0.5000 0.5000 0.9773; neighbours 2 W at 1.73–2.18 Å
Volume 155.5 Å³ per formula unit, formation energy -5.35 eV per formula unit

### YWBrO4
Space group P-1 (No. 2), 28 atoms in the conventional cell
Cell: a = 6.890 Å, b = 7.204 Å, c = 10.809 Å, α = 103.42 °, β = 107.78 °, γ = 94.37 °
Y ×2 at 0.6575 0.1101 0.7309; neighbours 5 O at 2.25–2.98 Å, 3 Br at 2.88–2.89 Å
Y ×2 at 0.3791 0.6617 0.7675; neighbours 6 O at 2.26–2.40 Å, 1 Br at 2.96 Å
W ×2 at 0.7284 0.8146 0.1326; neighbours 4 O at 1.76–1.81 Å
W ×2 at 0.7686 0.5898 0.6250; neighbours 5 O at 1.76–2.81 Å
Br ×2 at 0.2613 0.0059 0.5210; neighbours 2 Y at 2.88–2.89 Å
Br ×2 at 0.1867 0.7166 0.9806; neighbours 2 Y at 2.89–2.96 Å
O ×2 at 0.6604 0.7322 0.9563; neighbours 1 W at 1.76 Å, 1 Y at 2.27 Å
O ×2 at 0.9976 0.8816 0.2057; neighbours 1 W at 1.76 Å, 1 Y at 2.26 Å
O ×2 at 0.6357 0.6360 0.1991; neighbours 1 W at 1.78 Å, 2 Y at 2.26–2.98 Å
O ×2 at 0.4054 0.9886 0.8192; neighbours 1 W at 1.81 Å, 2 Y at 2.27–2.42 Å
O ×2 at 0.0358 0.6557 0.6660; neighbours 1 W at 1.76 Å, 1 Y at 2.28 Å
O ×2 at 0.7274 0.4022 0.6984; neighbours 1 W at 1.76 Å, 1 Y at 2.25 Å
O ×2 at 0.6613 0.5052 0.4466; neighbours 2 W at 1.78–2.81 Å, 1 Y at 2.27 Å
O ×2 at 0.6547 0.7858 0.7021; neighbours 1 W at 1.82 Å, 2 Y at 2.28–2.40 Å
Volume 122.7 Å³ per formula unit, formation energy -18.94 eV per formula unit

### Y3BrO4
Space group Cmcm (No. 63), 32 atoms in the conventional cell
Cell: a = 4.045 Å, b = 11.664 Å, c = 11.566 Å
Y ×8 at 0.0000 0.1848 0.6025; neighbours 5 O at 2.20–2.28 Å, 3 Br at 3.18–3.86 Å
Y ×4 at 0.5000 0.3809 0.7500; neighbours 5 O at 2.16–2.27 Å, 4 Br at 3.79 Å
Br ×4 at 0.5000 0.0000 0.5000; neighbours 10 Y at 3.18–3.86 Å
O ×4 at 0.0000 0.3082 0.7500; neighbours 4 Y at 2.19–2.23 Å
O ×8 at 0.0000 0.2305 0.0892; neighbours 4 Y at 2.26–2.28 Å
O ×4 at 0.0000 0.0657 0.7500; neighbours 3 Y at 2.16–2.20 Å
Volume 136.4 Å³ per formula unit, formation energy -29.78 eV per formula unit

### YBr3O8
Space group P2_1/c (No. 14), 48 atoms in the conventional cell
Cell: a = 7.057 Å, b = 12.748 Å, c = 10.797 Å, β = 129.34 °
Y ×4 at 0.9796 0.3236 0.2420; neighbours 8 O at 2.28–2.45 Å
Br ×4 at 0.5762 0.3572 0.4155; neighbours 2 O at 1.66 Å
Br ×4 at 0.9016 0.1100 0.3904; neighbours 2 O at 1.73 Å
Br ×4 at 0.3112 0.4228 0.8117; neighbours 2 O at 1.72–1.75 Å
O ×4 at 0.0393 0.1473 0.2190; neighbours 1 Br at 1.75 Å, 1 Y at 2.33 Å
O ×4 at 0.3171 0.3357 0.2326; neighbours 1 Br at 1.66 Å, 1 Y at 2.45 Å
O ×4 at 0.8283 0.2417 0.3511; neighbours 1 Br at 1.73 Å, 1 Y at 2.28 Å
O ×4 at 0.5980 0.2468 0.0156; neighbours 1 Br at 1.66 Å, 1 Y at 2.42 Å
O ×4 at 0.2952 0.3348 0.5163; neighbours 1 O at 1.33 Å, 1 Y at 2.32 Å
O ×4 at 0.8444 0.4212 0.0210; neighbours 1 Br at 1.74 Å, 1 Y at 2.29 Å
O ×4 at 0.3297 0.4221 0.4665; neighbours 1 O at 1.33 Å, 1 Y at 2.44 Å
O ×4 at 0.7819 0.4530 0.2670; neighbours 1 Br at 1.72 Å, 1 Y at 2.28 Å
Volume 187.8 Å³ per formula unit, formation energy -6.95 eV per formula unit

### Yb2Br2O
Space group P-4m2 (No. 115), 5 atoms in the conventional cell
Cell: a = 3.694 Å, c = 8.538 Å
Yb ×2 at 0.0000 0.5000 0.1647; neighbours 2 O at 2.32 Å, 4 Br at 2.98 Å
Br ×2 at 0.0000 0.5000 0.6670; neighbours 4 Yb at 2.98 Å
O ×1 at 0.5000 0.5000 0.0000; neighbours 4 Yb at 2.32 Å
Volume 116.5 Å³ per formula unit, formation energy -12.23 eV per formula unit

### YbBrO
Space group P4/nmm (No. 129), 6 atoms in the conventional cell, origin choice 2
Cell: a = 3.765 Å, c = 8.275 Å
Yb ×2 at 0.2500 0.2500 0.8656; neighbours 4 O at 2.19 Å, 4 Br at 3.11 Å
Br ×2 at 0.2500 0.2500 0.3295; neighbours 4 Yb at 3.11 Å
O ×2 at 0.7500 0.2500 0.0000; neighbours 4 Yb at 2.19 Å
Volume 58.6 Å³ per formula unit, formation energy -9.02 eV per formula unit
Same arrangement of atoms: ScBrO


# Relaxed crystal structures (±0.7 kcal/mol per atom)

### ZnBr2O12
Space group Pa-3 (No. 205), 60 atoms in the conventional cell
Cell: a = 9.413 Å
Zn ×4 at 0.5000 0.5000 0.0000; neighbours 6 O at 2.15 Å
Br ×8 at 0.2534 0.7466 0.2466; neighbours 3 O at 1.66 Å
O ×24 at 0.4818 0.4937 0.2280; neighbours 1 Zn at 2.15 Å
O ×24 at 0.2444 0.7816 0.0743; neighbours 1 Br at 1.66 Å
Volume 208.5 Å³ per formula unit, formation energy 330 kcal/mol

### Zr4Br4O
Space group R3m (No. 160), 27 atoms in the conventional cell
Cell: a = 3.556 Å, c = 56.338 Å
Zr ×3 at 0.3333 0.6667 0.5629; neighbours 3 Br at 2.77 Å
Zr ×3 at 0.0000 0.0000 0.3945; neighbours 1 O at 2.13 Å, 3 Br at 2.77 Å
Zr ×3 at 0.0000 0.0000 0.6040; neighbours 3 Br at 2.77 Å
Zr ×3 at 0.6667 0.3333 0.4379; neighbours 3 O at 2.08 Å, 3 Br at 2.83 Å
Br ×3 at 0.6667 0.3333 0.6369; neighbours 3 Zr at 2.77 Å
Br ×3 at 0.3333 0.6667 0.4724; neighbours 3 Zr at 2.83 Å
Br ×3 at 0.6667 0.3333 0.5300; neighbours 3 Zr at 2.77 Å
Br ×3 at 0.3333 0.6667 0.3614; neighbours 3 Zr at 2.77 Å
O ×3 at 0.0000 0.0000 0.4323; neighbours 4 Zr at 2.08–2.13 Å
Volume 205.7 Å³ per formula unit, formation energy -343 kcal/mol

### ZrBrO
Space group C2/m (No. 12), 12 atoms in the conventional cell
Cell: a = 6.605 Å, b = 3.552 Å, c = 9.687 Å, β = 101.75 °
Zr ×4 at 0.5990 0.5000 0.3701; neighbours 4 O at 2.13–2.17 Å, 3 Br at 2.79–2.99 Å
Br ×4 at 0.8881 0.5000 0.1691; neighbours 3 Zr at 2.79–2.99 Å
O ×4 at 0.7102 0.5000 0.5970; neighbours 4 Zr at 2.13–2.17 Å
Volume 55.6 Å³ per formula unit, formation energy -173 kcal/mol

### Pr3OsBr3
Space group I4_132 (No. 214), 56 atoms in the conventional cell
Cell: a = 11.820 Å
Pr ×24 at 0.1250 0.1117 0.3617; neighbours 4 Br at 3.08–3.13 Å
Os ×8 at 0.6250 0.6250 0.6250
Br ×24 at 0.1250 0.6156 0.6344; neighbours 4 Pr at 3.08–3.13 Å
Volume 206.4 Å³ per formula unit, formation energy -216 kcal/mol